## Relaxed crystal structures (computed, ±1.2 kcal/mol per atom)

Li2FeV3O8
Space group P2_1 (No. 4), 56 atoms in the conventional cell
Cell: a = 8.233 Å, b = 8.203 Å, c = 8.315 Å, β = 90.20 °
Li ×2 at 0.6265 0.8751 0.8693
Li ×2 at 0.4956 0.7523 0.2558
Li ×2 at 0.0044 0.7509 0.7543
Li ×2 at 0.8843 0.6229 0.3694
V ×2 at 0.3662 0.8926 0.6225
V ×2 at 0.1198 0.8913 0.3833
V ×2 at 0.8570 0.8718 0.1185
V ×2 at 0.6252 0.6255 0.6305
V ×2 at 0.3723 0.6313 0.8740
V ×2 at 0.1409 0.6169 0.1271
Fe ×2 at 0.2426 0.9986 0.0021
Fe ×2 at 0.2479 0.4998 0.4980
O ×2 at 0.8785 0.8898 0.8920
O ×2 at 0.6469 0.8834 0.1285
O ×2 at 0.3611 0.8859 0.3893
O ×2 at 0.1384 0.8693 0.6071
O ×2 at 0.8851 0.8731 0.3657
O ×2 at 0.1097 0.8656 0.1369
O ×2 at 0.3689 0.8679 0.8613
O ×2 at 0.6136 0.8617 0.6221
O ×2 at 0.8905 0.6364 0.1208
O ×2 at 0.1278 0.6367 0.3598
O ×2 at 0.3794 0.6385 0.6293
O ×2 at 0.6122 0.6177 0.8658
O ×2 at 0.3526 0.6300 0.1164
O ×2 at 0.1359 0.6097 0.8889
O ×2 at 0.8697 0.6023 0.6287
O ×2 at 0.6239 0.6030 0.3865
Volume 140.4 Å³ per formula unit, formation energy -766 kcal/mol

Sb3Br2F16
Space group C2/c (No. 15), 84 atoms in the conventional cell
Cell: a = 12.931 Å, b = 7.579 Å, c = 14.366 Å, β = 92.83 °
Sb ×8 at 0.3758 0.3544 0.3790
Sb ×4 at 0.2500 0.2500 0.0000
Br ×8 at 0.4345 0.8395 0.1985
F ×8 at 0.5700 0.7672 0.5181
F ×8 at 0.5955 0.8164 0.7075
F ×8 at 0.1856 0.9875 0.7059
F ×8 at 0.1596 0.0468 0.0231
F ×8 at 0.3499 0.1580 0.0830
F ×8 at 0.6917 0.8712 0.0960
F ×8 at 0.5002 0.4764 0.1287
F ×8 at 0.2562 0.7690 0.0991
Volume 351.6 Å³ per formula unit, formation energy -1010 kcal/mol

NaLiMg6O7
Space group P4mm (No. 99), 15 atoms in the conventional cell
Cell: a = 4.201 Å, c = 8.554 Å
Na ×1 at 0.5000 0.5000 0.5010
Li ×1 at 0.5000 0.5000 0.0044
Mg ×1 at 0.0000 0.0000 0.9808
Mg ×1 at 0.0000 0.0000 0.5184
Mg ×2 at 0.5000 0.0000 0.2462
Mg ×2 at 0.5000 0.0000 0.7596
O ×1 at 0.5000 0.5000 0.2380
O ×1 at 0.5000 0.5000 0.7620
O ×1 at 0.0000 0.0000 0.7502
O ×2 at 0.5000 0.0000 0.0141
O ×2 at 0.5000 0.0000 0.4778
Volume 151.0 Å³ per formula unit, formation energy -849 kcal/mol

VPtGe
Space group F-43m (No. 216), 12 atoms in the conventional cell
Cell: a = 5.840 Å
V ×4 at 0.2500 0.2500 0.7500
Ge ×4 at 0.5000 0.5000 0.0000
Pt ×4 at 0.5000 0.0000 0.0000
Volume 49.8 Å³ per formula unit, formation energy -3 kcal/mol
Same arrangement of atoms: FeZnBi, NbRhSb, VCoSn, NbCoSn